# Reaction energies between solids at 0 K (computed)

3 Cs2S + Al2Se3 -> 3 Cs2Se + Al2S3   -40 ± 10 kcal/mol
6 Li2Te + Zr3N4 -> 4 Li3N + 3 ZrTe2   397 ± 20 kcal/mol
Na2S + 2 AgBr -> 2 NaBr + Ag2S   -43 ± 4 kcal/mol
3 CdF2 + Nd2O3 -> 3 CdO + 2 NdF3   -59 ± 5 kcal/mol
BeCl2 + SrS -> BeS + SrCl2   -27 ± 3 kcal/mol
3 CdO + 2 LuI3 -> 3 CdI2 + Lu2O3   -155 ± 5 kcal/mol
3 Ag2O + 2 ScCl3 -> 6 AgCl + Sc2O3   -163 ± 7 kcal/mol
2 Nd2Se3 + 3 ZrBr4 -> 4 NdBr3 + 3 ZrSe2   -112 ± 17 kcal/mol